Reaction energies between solids at 0 K (computed)

Cs2S + TiS2 -> Cs2TiS3
Formation energies (eV): Cs2S −3.743; TiS2 −4.245; Cs2TiS3 −9.556.
ΔE = 1×(−9.556) − 1×(−3.743) − 1×(−4.245) ≈ −1.57 ± 0.14 eV

5 P2O5 + Lu2O3 -> 2 LuP5O14
Formation energies (eV): P2O5 −15.773; Lu2O3 −19.872; LuP5O14 −53.195.
ΔE = 2×(−53.195) − 5×(−15.773) − 1×(−19.872) ≈ −7.65 ± 0.7 eV


Crystal structure (±0.03 eV/atom)

Cs2Sb2OF10
Space group P2/c (No. 13), 30 atoms in the conventional cell
Cell: a = 7.385 Å, b = 5.172 Å, c = 13.823 Å, β = 100.25 °
Cs ×4 at 0.7620 0.3982 0.5906; neighbours 12 F at 2.92–3.71 Å, 1 O at 3.46 Å
Sb ×4 at 0.7083 0.0137 0.3329; neighbours 5 F at 1.89 Å, 1 O at 1.91 Å
O ×2 at 0.5000 0.1361 0.7500; neighbours 2 Sb at 1.91 Å, 2 Cs at 3.46 Å
F ×4 at 0.1518 0.7153 0.1819; neighbours 1 Sb at 1.89 Å, 2 Cs at 2.99–3.15 Å
F ×4 at 0.4180 0.6842 0.6405; neighbours 1 Sb at 1.89 Å, 2 Cs at 3.12–3.26 Å
F ×4 at 0.2084 0.1582 0.2765; neighbours 1 Sb at 1.89 Å, 2 Cs at 2.92–3.40 Å
F ×4 at 0.9182 0.8461 0.9143; neighbours 1 Sb at 1.89 Å, 3 Cs at 3.14–3.71 Å
F ×4 at 0.6426 0.1361 0.9473; neighbours 1 Sb at 1.90 Å, 3 Cs at 3.14–3.42 Å
Volume 259.8 Å³ per formula unit, formation energy −2.683 eV/atom


Crystal structures (±0.05 eV per atom)

### CsSb
Space group P2_1/c (No. 14), 32 atoms in the conventional cell
Cell: a = 15.019 Å, b = 7.262 Å, c = 14.161 Å, β = 113.37 °
Cs ×4 at 0.1309 0.3814 0.1444; neighbours 7 Sb at 3.74–4.42 Å, 9 Cs at 4.22–5.27 Å
Cs ×4 at 0.3876 0.1910 0.0253; neighbours 8 Sb at 3.77–4.56 Å, 10 Cs at 3.91–5.88 Å
Cs ×4 at 0.6566 0.4171 0.1781; neighbours 8 Sb at 3.77–4.41 Å, 9 Cs at 3.91–5.50 Å
Cs ×4 at 0.8521 0.1441 0.0372; neighbours 7 Sb at 3.75–4.54 Å, 9 Cs at 4.14–5.88 Å
Sb ×4 at 0.0711 0.8701 0.1984; neighbours 2 Sb at 2.85–2.87 Å, 7 Cs at 3.75–4.42 Å
Sb ×4 at 0.0935 0.1339 0.3573; neighbours 2 Sb at 2.85–2.87 Å, 8 Cs at 3.74–4.54 Å
Sb ×4 at 0.4083 0.4267 0.2703; neighbours 2 Sb at 2.86–2.88 Å, 7 Cs at 3.77–4.41 Å
Sb ×4 at 0.5727 0.1949 0.3703; neighbours 2 Sb at 2.86–2.88 Å, 8 Cs at 3.78–4.56 Å
Volume 88.6 Å³ per formula unit, formation energy -1.13 eV per formula unit

### CoBi2O6
Space group C2 (No. 5), 54 atoms in the conventional cell
Cell: a = 15.205 Å, b = 8.796 Å, c = 4.895 Å, β = 90.36 °
Co ×2 at 0.5000 0.5029 0.0000; neighbours 6 O at 1.87 Å
Co ×4 at 0.3352 0.9989 0.5034; neighbours 6 O at 1.85–1.93 Å
Bi ×4 at 0.8115 0.8135 0.0012; neighbours 6 O at 2.20–2.31 Å
Bi ×2 at 0.5000 0.2125 0.5000; neighbours 6 O at 2.08–2.22 Å
Bi ×4 at 0.1477 0.1452 0.5053; neighbours 6 O at 2.07–2.16 Å
Bi ×2 at 0.5000 0.8707 0.0000; neighbours 6 O at 2.11–2.21 Å
O ×4 at 0.4414 0.3582 0.7818; neighbours 1 Co at 1.88 Å, 2 Bi at 2.09–2.29 Å
O ×4 at 0.3844 0.1574 0.2946; neighbours 1 Co at 1.89 Å, 2 Bi at 2.08–2.27 Å
O ×4 at 0.2698 0.1276 0.7281; neighbours 1 Co at 1.87 Å, 2 Bi at 2.15–2.20 Å
O ×4 at 0.4371 0.0251 0.7313; neighbours 1 Co at 1.92 Å, 2 Bi at 2.11–2.22 Å
O ×4 at 0.2329 0.0016 0.2829; neighbours 1 Co at 1.89 Å, 2 Bi at 2.12–2.26 Å
O ×4 at 0.0990 0.9861 0.7766; neighbours 1 Co at 1.87 Å, 2 Bi at 2.07–2.31 Å
O ×4 at 0.3875 0.8473 0.2696; neighbours 1 Co at 1.93 Å, 2 Bi at 2.16–2.18 Å
O ×4 at 0.2991 0.8330 0.7061; neighbours 1 Co at 1.85 Å, 2 Bi at 2.11–2.22 Å
O ×4 at 0.4562 0.6632 0.7838; neighbours 1 Co at 1.88 Å, 2 Bi at 2.12–2.21 Å
Volume 109.1 Å³ per formula unit, formation energy -9.01 eV per formula unit

### SrCa7Mn8O20
Space group Pm (No. 6), 36 atoms in the conventional cell
Cell: a = 7.591 Å, b = 7.329 Å, c = 7.805 Å, β = 90.16 °
Sr ×1 at 0.7725 0.0000 0.2564; neighbours 9 O at 2.49–2.81 Å
Ca ×1 at 0.7017 0.5000 0.2798; neighbours 8 O at 2.44–3.14 Å
Ca ×1 at 0.7800 0.0000 0.7628; neighbours 9 O at 2.36–2.85 Å
Ca ×1 at 0.7046 0.5000 0.7335; neighbours 9 O at 2.43–3.13 Å
Ca ×1 at 0.2506 0.0000 0.2724; neighbours 8 O at 2.32–2.90 Å
Ca ×1 at 0.2516 0.5000 0.2877; neighbours 10 O at 2.30–3.14 Å
Ca ×1 at 0.2528 0.0000 0.7396; neighbours 8 O at 2.34–2.78 Å
Ca ×1 at 0.2522 0.5000 0.7325; neighbours 10 O at 2.31–2.99 Å
Mn ×2 at 0.9974 0.7080 0.0073; neighbours 4 O at 1.83–1.91 Å
Mn ×2 at 0.0060 0.7517 0.5096; neighbours 6 O at 1.85–2.16 Å
Mn ×2 at 0.5044 0.7623 0.0040; neighbours 5 O at 1.94–2.04 Å
Mn ×2 at 0.5000 0.7589 0.5072; neighbours 5 O at 1.84–1.98 Å
O ×2 at 0.0408 0.7612 0.7815; neighbours 2 Mn at 1.83–2.14 Å, 3 Ca at 2.40–2.65 Å
O ×1 at 0.9652 0.0000 0.5181; neighbours 2 Mn at 1.85 Å, 3 Ca at 2.38–2.90 Å, 1 Sr at 2.51 Å
O ×1 at 0.0458 0.5000 0.5092; neighbours 2 Mn at 1.87 Å, 3 Ca at 2.33–3.13 Å
O ×1 at 0.3915 0.0000 0.0089; neighbours 2 Mn at 1.94 Å, 2 Ca at 2.32–2.35 Å
O ×1 at 0.5372 0.5000 0.9977; neighbours 2 Mn at 1.94 Å, 4 Ca at 2.43–3.14 Å
O ×1 at 0.4696 0.5000 0.5128; neighbours 2 Mn at 1.91 Å, 4 Ca at 2.38–2.54 Å
O ×2 at 0.7709 0.7988 0.9987; neighbours 2 Mn at 1.84–2.04 Å, 3 Ca at 2.36–3.14 Å, 1 Sr at 2.49 Å
O ×2 at 0.7496 0.7250 0.5064; neighbours 2 Mn at 1.91–1.96 Å, 3 Ca at 2.44–2.85 Å, 1 Sr at 2.81 Å
O ×1 at 0.1492 0.5000 0.0101; neighbours 2 Mn at 1.91 Å, 2 Ca at 2.30 Å
O ×2 at 0.2614 0.8008 0.5051; neighbours 2 Mn at 1.84–1.97 Å, 4 Ca at 2.33–2.83 Å
O ×2 at 0.0341 0.7629 0.2348; neighbours 2 Mn at 1.84–2.16 Å, 2 Ca at 2.41–2.57 Å, 1 Sr at 2.64 Å
O ×2 at 0.4969 0.7602 0.2540; neighbours 2 Mn at 1.95–1.98 Å, 3 Ca at 2.47–2.68 Å, 1 Sr at 2.73 Å
O ×2 at 0.5009 0.7751 0.7557; neighbours 2 Mn at 1.94 Å, 4 Ca at 2.51–2.77 Å
Volume 434.2 Å³ per formula unit, formation energy -92.25 eV per formula unit

### Ti8O15
Space group P-1 (No. 2), 46 atoms in the conventional cell
Cell: a = 5.506 Å, b = 7.106 Å, c = 13.328 Å, α = 100.47 °, β = 96.34 °, γ = 108.48 °
Ti ×2 at 0.2315 0.7213 0.5455; neighbours 6 O at 1.81–2.22 Å, 1 Ti at 2.85 Å
Ti ×2 at 0.7796 0.7772 0.4483; neighbours 6 O at 1.83–2.15 Å, 2 Ti at 2.85–2.88 Å
Ti ×2 at 0.5147 0.8177 0.8075; neighbours 6 O at 1.91–2.08 Å
Ti ×2 at 0.8380 0.9002 0.0638; neighbours 6 O at 1.94–2.05 Å, 1 Ti at 2.83 Å
Ti ×2 at 0.1452 0.4630 0.3190; neighbours 6 O at 1.84–2.13 Å
Ti ×2 at 0.8247 0.4010 0.0655; neighbours 6 O at 1.91–2.03 Å
Ti ×2 at 0.8649 0.0324 0.6763; neighbours 6 O at 1.90–2.09 Å, 1 Ti at 2.88 Å
Ti ×2 at 0.4887 0.6918 0.1904; neighbours 6 O at 1.86–2.06 Å
O ×2 at 0.8505 0.8537 0.2111; neighbours 3 Ti at 1.90–2.05 Å
O ×2 at 0.5980 0.0656 0.7575; neighbours 3 Ti at 1.93–1.97 Å
O ×2 at 0.4901 0.3542 0.6613; neighbours 3 Ti at 1.83–2.06 Å
O ×2 at 0.5726 0.8571 0.5493; neighbours 3 Ti at 1.81–2.09 Å
O ×2 at 0.7987 0.9308 0.9216; neighbours 3 Ti at 1.91–1.95 Å
O ×2 at 0.5847 0.4443 0.1537; neighbours 3 Ti at 1.92–1.99 Å
O ×2 at 0.7360 0.1425 0.1108; neighbours 3 Ti at 1.91–1.99 Å
O ×2 at 0.2354 0.2351 0.2813; neighbours 3 Ti at 1.84–2.01 Å
O ×2 at 0.9090 0.2664 0.6054; neighbours 4 Ti at 2.02–2.13 Å
O ×2 at 0.0881 0.9455 0.5784; neighbours 4 Ti at 1.99–2.15 Å
O ×2 at 0.1223 0.5224 0.1884; neighbours 3 Ti at 1.86–2.03 Å
O ×2 at 0.1921 0.4452 0.4744; neighbours 4 Ti at 1.95–2.22 Å
O ×2 at 0.9294 0.6529 0.0224; neighbours 3 Ti at 1.91–1.98 Å
O ×2 at 0.7810 0.3249 0.3215; neighbours 3 Ti at 1.87–2.08 Å
O ×2 at 0.4619 0.7220 0.0544; neighbours 3 Ti at 1.86–2.03 Å
Volume 239.2 Å³ per formula unit, formation energy -74.67 eV per formula unit


Polymorphs of CsMg14SbO16 (±7 meV/atom)

1) P1, 404.3 Å³ per formula unit, relative energy 0 meV/atom
   Cs: 5 O at 2.75–3.39 Å
   Mg: 4 to 6 O at 1.92–2.51 Å
   Sb: 5 O at 2.01–2.13 Å
   O: 3 to 6 Mg at 1.92–2.51 Å, 0 to 2 Sb at 2.01–2.13 Å, 0 to 2 Cs at 2.75–3.39 Å

2) Pmm2, 371.1 Å³ per formula unit, relative energy 55 meV/atom
   Cs: 10 O at 2.52–3.27 Å
   Mg: 5 O at 1.89–2.23 Å
   Sb: 5 O at 1.99–2.19 Å
   O: 3 to 5 Mg at 1.89–2.23 Å, 0 to 2 Cs at 2.52–3.27 Å, 0 to 1 Sb at 1.99–2.19 Å